## Crystal structures (computed, machine-learned potential, ±5 kJ/mol per atom)

### YZrFe4
Space group F-43m (No. 216), 24 atoms in the conventional cell
Cell: a = 7.191 Å
Y ×4; neighbours 12 Fe at 2.98 Å, 4 Zr at 3.11 Å
Zr ×4; neighbours 12 Fe at 2.98 Å, 4 Y at 3.11 Å
Fe ×16; neighbours 6 Fe at 2.54 Å, 3 Zr at 2.98 Å, 3 Y at 2.98 Å
Volume 93.0 Å³ per formula unit, formation energy -83 kJ/mol

### CsCu3VSe4
Space group P-43m (No. 215), 9 atoms in the conventional cell
Cell: a = 6.226 Å
Cs ×1; neighbours 4 Se at 3.09 Å
V ×1; neighbours 4 Se at 2.30 Å
Cu ×3; neighbours 4 Se at 2.59 Å
Se ×4; neighbours 1 V at 2.30 Å, 3 Cu at 2.59 Å, 1 Cs at 3.09 Å
Volume 241.3 Å³ per formula unit, formation energy -439 kJ/mol

### V3P2O8
Space group P2_1/c (No. 14), 52 atoms in the conventional cell
Cell: a = 8.654 Å, b = 11.184 Å, c = 6.251 Å, β = 99.68 °
V ×4; neighbours 5 O at 2.07–2.22 Å
V ×4; neighbours 5 O at 2.04–2.16 Å
V ×4; neighbours 5 O at 2.05–2.18 Å
P ×4; neighbours 4 O at 1.51–1.55 Å
P ×4; neighbours 4 O at 1.53 Å
O ×4; neighbours 1 P at 1.54 Å, 2 V at 2.11–2.16 Å
O ×4; neighbours 1 P at 1.55 Å, 2 V at 2.07–2.14 Å
O ×4; neighbours 1 P at 1.51 Å, 1 V at 2.07 Å
O ×4; neighbours 1 P at 1.54 Å, 2 V at 2.05–2.17 Å
O ×4; neighbours 1 P at 1.54 Å, 2 V at 2.05–2.13 Å
O ×4; neighbours 1 P at 1.54 Å, 2 V at 2.04–2.22 Å
O ×4; neighbours 1 P at 1.54 Å, 2 V at 2.16 Å
O ×4; neighbours 1 P at 1.53 Å, 2 V at 2.15–2.18 Å
Volume 149.1 Å³ per formula unit, formation energy -2993 kJ/mol

### TlBiP2S6
Space group P2_1 (No. 4), 20 atoms in the conventional cell
Cell: a = 6.592 Å, b = 7.325 Å, c = 9.744 Å, β = 91.45 °
Tl ×2; neighbours 9 S at 3.17–3.50 Å
Bi ×2; neighbours 7 S at 2.72–3.16 Å
P ×2; neighbours 3 S at 1.99–2.06 Å, 1 P at 2.22 Å
P ×2; neighbours 3 S at 1.97–2.06 Å, 1 P at 2.22 Å
S ×2; neighbours 1 P at 1.97 Å, 3 Tl at 3.17–3.50 Å
S ×2; neighbours 1 P at 2.06 Å, 2 Bi at 2.74–3.16 Å
S ×2; neighbours 1 P at 2.03 Å, 1 Bi at 2.79 Å, 2 Tl at 3.20–3.25 Å
S ×2; neighbours 1 P at 2.06 Å, 1 Bi at 2.72 Å, 1 Tl at 3.48 Å
S ×2; neighbours 1 P at 2.04 Å, 2 Bi at 2.90–3.09 Å, 1 Tl at 3.50 Å
S ×2; neighbours 1 P at 1.99 Å, 1 Bi at 3.13 Å, 2 Tl at 3.32 Å
Volume 235.2 Å³ per formula unit, formation energy -358 kJ/mol

### LiEr6Ta2O14
Space group Pm (No. 6), 23 atoms in the conventional cell
Cell: a = 6.428 Å, b = 7.312 Å, c = 6.455 Å, β = 109.53 °
Li ×1; neighbours 5 O at 1.90–2.40 Å
Er ×1; neighbours 7 O at 2.21–2.55 Å
Er ×2; neighbours 8 O at 2.26–2.91 Å
Er ×1; neighbours 7 O at 2.23–2.45 Å
Er ×1; neighbours 7 O at 2.22–2.42 Å
Er ×1; neighbours 7 O at 2.21–2.41 Å
Ta ×2; neighbours 6 O at 1.97–2.07 Å
O ×1; neighbours 4 Er at 2.21–2.26 Å
O ×1; neighbours 4 Er at 2.28–2.31 Å, 1 Li at 2.40 Å
O ×2; neighbours 1 Ta at 2.06 Å, 3 Er at 2.24–2.41 Å
O ×2; neighbours 1 Li at 1.90 Å, 1 Ta at 2.00 Å, 3 Er at 2.29–2.91 Å
O ×1; neighbours 2 Ta at 2.07 Å, 1 Li at 2.08 Å, 2 Er at 2.42–2.55 Å
O ×1; neighbours 2 Ta at 2.00 Å, 2 Er at 2.26–2.33 Å
O ×2; neighbours 1 Ta at 1.99 Å, 3 Er at 2.24–2.36 Å
O ×2; neighbours 1 Ta at 1.97 Å, 3 Er at 2.23–2.74 Å
O ×1; neighbours 4 Er at 2.24–2.28 Å
O ×1; neighbours 1 Li at 2.09 Å, 4 Er at 2.21–2.40 Å
Volume 285.9 Å³ per formula unit, formation energy -7906 kJ/mol

### Zn3Sn
Space group I4/mmm (No. 139), 8 atoms in the conventional cell
Cell: a = 4.149 Å, c = 8.341 Å
Zn ×4; neighbours 8 Zn at 2.93 Å, 4 Sn at 2.94 Å
Zn ×2; neighbours 4 Sn at 2.93 Å, 8 Zn at 2.94 Å
Sn ×2; neighbours 12 Zn at 2.93 Å
Volume 71.8 Å³ per formula unit, formation energy 42 kJ/mol

### NaNb10O18
Space group P2_1/c (No. 14), 58 atoms in the conventional cell
Cell: a = 7.811 Å, b = 9.271 Å, c = 10.273 Å, β = 110.56 °
Na ×2; neighbours 12 O at 2.70–2.97 Å
Nb ×4; neighbours 5 O at 2.06–2.17 Å, 4 Nb at 2.79–2.87 Å
Nb ×4; neighbours 5 O at 2.02–2.17 Å, 4 Nb at 2.75–2.83 Å
Nb ×4; neighbours 5 O at 2.04–2.25 Å, 4 Nb at 2.75–2.87 Å
Nb ×4; neighbours 6 O at 1.97–2.13 Å
Nb ×4; neighbours 6 O at 1.92–2.05 Å
O ×4; neighbours 3 Nb at 1.98–2.11 Å, 1 Na at 2.97 Å
O ×4; neighbours 3 Nb at 2.00–2.17 Å
O ×4; neighbours 3 Nb at 1.95–2.15 Å, 1 Na at 2.96 Å
O ×4; neighbours 3 Nb at 1.92–2.14 Å
O ×4; neighbours 3 Nb at 2.02–2.13 Å, 1 Na at 2.87 Å
O ×4; neighbours 3 Nb at 2.02–2.08 Å, 1 Na at 2.88 Å
O ×4; neighbours 3 Nb at 2.02–2.17 Å, 1 Na at 2.70 Å
O ×4; neighbours 3 Nb at 1.97–2.25 Å
O ×4; neighbours 3 Nb at 1.99–2.09 Å, 1 Na at 2.87 Å
Volume 348.2 Å³ per formula unit, formation energy -7389 kJ/mol

### Li2HgTl
Space group P4/mmm (No. 123), 4 atoms in the conventional cell
Cell: a = 4.656 Å, c = 3.316 Å
Li ×2; neighbours 4 Tl at 2.86 Å, 4 Hg at 2.86 Å
Tl ×1; neighbours 8 Li at 2.86 Å, 4 Hg at 3.29 Å, 2 Tl at 3.32 Å
Hg ×1; neighbours 8 Li at 2.86 Å, 4 Tl at 3.29 Å
Volume 71.9 Å³ per formula unit, formation energy -133 kJ/mol